# Crystal structure (calculated, from a machine-learned potential, ±0.05 eV/atom)

### Pr4PdCd
Space group F-43m (No. 216), 96 atoms in the conventional cell
Cell: a = 13.986 Å
Pr ×16 at 0.8532 0.6468 0.3532; neighbours 3 Pd at 2.92 Å, 3 Cd at 3.43 Å, 9 Pr at 3.60–4.08 Å
Pr ×24 at 0.6920 0.5000 0.5000; neighbours 2 Pd at 2.93 Å, 2 Cd at 3.56 Å, 10 Pr at 3.68–3.80 Å
Pr ×24 at 0.5656 0.7500 0.7500; neighbours 2 Cd at 3.38 Å, 2 Pd at 3.60 Å, 10 Pr at 3.60–3.70 Å
Cd ×16 at 0.5793 0.9207 0.5793; neighbours 3 Cd at 3.14 Å, 9 Pr at 3.38–3.56 Å
Pd ×16 at 0.6442 0.8558 0.1442; neighbours 9 Pr at 2.92–3.60 Å
Volume 171.0 Å³ per formula unit, formation energy -0.410 eV/atom
Same arrangement of atoms: Tb4NiCd, MgNd4Rh, MgDy4Ni, Dy4RhCd